## Isostructural AFe4Al8, A = Nd, Sm, Eu, Gd, Tb, Dy, Ho, Er, Tm and Lu, I4/mmm (No. 139) (computed, ±1.2 kcal/mol per atom)

compound: NdFe4Al8, SmFe4Al8, EuFe4Al8, GdFe4Al8, TbFe4Al8, DyFe4Al8, HoFe4Al8, ErFe4Al8, TmFe4Al8, LuFe4Al8
a (Å): 8.770, 8.741, 8.762, 8.722, 8.705, 8.695, 8.687, 8.678, 8.670, 8.655
c (Å): 5.030, 5.024, 5.034, 5.022, 5.017, 5.016, 5.012, 5.010, 5.009, 5.003
volume per formula unit (Å³): 193.5, 191.9, 193.3, 191.0, 190.1, 189.6, 189.1, 188.6, 188.3, 187.4
energy of formation (kcal/mol): -114, -116, -95, -116, -118, -118, -118, -118, -117, -116